# Relaxed crystal structure (calculated, machine-learned potential, ±0.7 kcal/mol per atom)

### Na3Mg4InSi8O22F2
Space group P1 (No. 1), 40 atoms in the conventional cell
Cell: a = 5.275 Å, b = 9.792 Å, c = 10.238 Å, α = 61.45 °, β = 83.59 °, γ = 76.50 °
Na ×1 at 0.4981 0.2710 0.4592
Na ×1 at 0.4984 0.7210 0.5587
Na ×1 at 0.9916 0.5214 0.9643
Mg ×1 at 0.9983 0.0035 0.9944
Mg ×1 at 0.4982 0.0905 0.8206
Mg ×1 at 0.4982 0.9147 0.1718
Mg ×1 at 0.9982 0.1818 0.6379
In ×1 at 0.9982 0.8199 0.3614
Si ×1 at 0.2013 0.4541 0.6632
Si ×1 at 0.2078 0.1205 0.3421
Si ×1 at 0.7886 0.5386 0.3419
Si ×1 at 0.7953 0.8843 0.6630
Si ×1 at 0.7047 0.3668 0.8312
Si ×1 at 0.7108 0.2016 0.1687
Si ×1 at 0.2856 0.6310 0.1685
Si ×1 at 0.2920 0.8035 0.8310
O ×1 at 0.7131 0.3457 0.9994
O ×1 at 0.2827 0.6564 0.9991
O ×1 at 0.2141 0.6039 0.5053
O ×1 at 0.2053 0.1090 0.5005
O ×1 at 0.7909 0.3919 0.5002
O ×1 at 0.7817 0.8921 0.5053
O ×1 at 0.9142 0.4800 0.7427
O ×1 at 0.9259 0.2199 0.2562
O ×1 at 0.0706 0.5253 0.2559
O ×1 at 0.0826 0.7791 0.7422
O ×1 at 0.2680 0.2834 0.6708
O ×1 at 0.2810 0.9549 0.3316
O ×1 at 0.7153 0.7148 0.3315
O ×1 at 0.7283 0.0474 0.6707
O ×1 at 0.7798 0.1986 0.8325
O ×1 at 0.7828 0.0324 0.1664
O ×1 at 0.2137 0.8024 0.1664
O ×1 at 0.2168 0.9703 0.8325
O ×1 at 0.4126 0.4614 0.7685
O ×1 at 0.4243 0.2274 0.2375
O ×1 at 0.5725 0.5366 0.2368
O ×1 at 0.5849 0.7712 0.7692
F ×1 at 0.2884 0.1008 0.0004
F ×1 at 0.7084 0.9000 0.0003
Volume 451.6 Å³ per formula unit, formation energy -2863 kcal/mol

# Relaxed crystal structures (±0.05 eV per atom)

BaCaSi
Space group F-43m (No. 216), 12 atoms in the conventional cell
Cell: a = 7.299 Å
Ba ×4 at 0.7500 0.2500 0.2500; neighbours 4 Ca at 3.16 Å, 6 Si at 3.65 Å, 12 Ba at 5.16 Å
Ca ×4 at 0.5000 0.0000 0.5000; neighbours 4 Ba at 3.16 Å, 4 Si at 3.16 Å
Si ×4 at 0.7500 0.7500 0.2500; neighbours 4 Ca at 3.16 Å, 6 Ba at 3.65 Å
Volume 97.2 Å³ per formula unit, formation energy 0.15 eV per formula unit
Same arrangement of atoms: YPtSb, YHgB, NdNiBi, ErPdBi

BaBr2O7
Space group P-1 (No. 2), 20 atoms in the conventional cell
Cell: a = 7.336 Å, b = 7.407 Å, c = 7.760 Å, α = 102.24 °, β = 109.37 °, γ = 115.25 °
Ba ×2 at 0.8974 0.6498 0.2492; neighbours 11 O at 2.77–3.00 Å
Br ×2 at 0.0175 0.2115 0.1902; neighbours 3 O at 1.65 Å
Br ×2 at 0.4807 0.1793 0.6879; neighbours 3 O at 1.65 Å
O ×2 at 0.9117 0.2834 0.0125; neighbours 1 Br at 1.66 Å, 2 Ba at 2.84–3.00 Å
O ×2 at 0.2282 0.1017 0.5079; neighbours 1 Br at 1.66 Å, 2 Ba at 2.85–2.99 Å
O ×2 at 0.8419 0.9436 0.0991; neighbours 1 Br at 1.65 Å, 1 Ba at 2.79 Å
O ×2 at 0.6576 0.2604 0.5946; neighbours 1 Br at 1.65 Å, 1 Ba at 2.78 Å
O ×2 at 0.9567 0.3118 0.3598; neighbours 1 Br at 1.66 Å, 2 Ba at 2.77–2.96 Å
O ×2 at 0.5471 0.4096 0.8531; neighbours 1 Br at 1.66 Å, 2 Ba at 2.79–2.89 Å
O ×2 at 0.5474 0.2271 0.2205; neighbours 1 Ba at 2.99 Å
Volume 163.7 Å³ per formula unit, formation energy -4.95 eV per formula unit